Crystal structures (computed, machine-learned potential, ±5 kJ/mol per atom)

InSbS3
Space group Pnma (No. 62), 20 atoms in the conventional cell
Cell: a = 9.248 Å, b = 3.785 Å, c = 13.209 Å
In ×4 at 0.8474 0.7500 0.5437; neighbours 6 S at 2.54–2.69 Å
Sb ×4 at 0.4727 0.7500 0.3481; neighbours 3 S at 2.51–2.55 Å
S ×4 at 0.8079 0.2500 0.2100; neighbours 2 Sb at 2.55 Å, 1 In at 2.62 Å
S ×4 at 0.1581 0.2500 0.0150; neighbours 1 Sb at 2.51 Å, 2 In at 2.69 Å
S ×4 at 0.9986 0.7500 0.3831; neighbours 3 In at 2.54–2.56 Å
Volume 115.6 Å³ per formula unit, formation energy −258 kJ/mol

PrHo3
Space group Pm-3m (No. 221), 4 atoms in the conventional cell
Cell: a = 4.986 Å
Pr ×1 at 0.5000 0.5000 0.5000; neighbours 12 Ho at 3.53 Å, 6 Pr at 4.99 Å
Ho ×3 at 0.5000 0.0000 0.0000; neighbours 4 Pr at 3.53 Å, 8 Ho at 3.53 Å
Volume 124.0 Å³ per formula unit, formation energy 13 kJ/mol
Same arrangement of atoms: ThPt3, DyPd3, NpTi3, ZrCd3

Li3V3P8O29
Space group Cc (No. 9), 172 atoms in the conventional cell
Cell: a = 16.377 Å, b = 9.555 Å, c = 14.389 Å, β = 91.83 °
Li ×4 at 0.0378 0.2578 0.0539; neighbours 4 O at 1.84–2.05 Å
Li ×4 at 0.3254 0.3980 0.0462; neighbours 4 O at 1.91–2.19 Å
Li ×4 at 0.9911 0.9395 0.0134; neighbours 5 O at 1.89–2.36 Å
V ×4 at 0.2132 0.7567 0.2339; neighbours 6 O at 1.80–1.93 Å
V ×4 at 0.7753 0.2434 0.7706; neighbours 6 O at 1.77–1.96 Å
V ×4 at 0.9957 0.4150 0.2398; neighbours 6 O at 1.76–2.05 Å
P ×4 at 0.0452 0.2949 0.8349; neighbours 4 O at 1.46–1.58 Å
P ×4 at 0.1046 0.1591 0.3424; neighbours 4 O at 1.45–1.58 Å
P ×4 at 0.1664 0.4647 0.1357; neighbours 4 O at 1.47–1.58 Å
P ×4 at 0.6453 0.4546 0.6645; neighbours 4 O at 1.46–1.60 Å
P ×4 at 0.3419 0.4486 0.8426; neighbours 4 O at 1.47–1.59 Å
P ×4 at 0.8889 0.1573 0.1613; neighbours 4 O at 1.47–1.60 Å
P ×4 at 0.8358 0.4639 0.3587; neighbours 4 O at 1.45–1.60 Å
P ×4 at 0.9416 0.2809 0.6648; neighbours 4 O at 1.46–1.60 Å
O ×4 at 0.9836 0.2293 0.5838; neighbours 1 P at 1.46 Å, 1 Li at 1.91 Å
O ×4 at 0.0585 0.2864 0.3004; neighbours 1 P at 1.55 Å, 1 V at 1.81 Å
O ×4 at 0.5890 0.5862 0.0885; neighbours 1 P at 1.46 Å, 2 Li at 1.90–2.36 Å
O ×4 at 0.1292 0.2321 0.8174; neighbours 1 P at 1.53 Å, 1 V at 1.86 Å
O ×4 at 0.0505 0.4522 0.8065; neighbours 1 P at 1.56 Å, 1 V at 1.81 Å
O ×4 at 0.0791 0.4112 0.1366; neighbours 1 P at 1.52 Å, 1 Li at 1.99 Å, 1 V at 2.05 Å
O ×4 at 0.1615 0.3788 0.6686; neighbours 1 P at 1.57 Å, 1 V at 1.80 Å
O ×4 at 0.1958 0.2046 0.3506; neighbours 1 P at 1.56 Å, 1 V at 1.83 Å
O ×4 at 0.2112 0.4456 0.0496; neighbours 1 P at 1.47 Å, 1 Li at 1.93 Å
O ×4 at 0.2605 0.3812 0.8173; neighbours 1 P at 1.51 Å, 1 V at 1.93 Å
O ×4 at 0.2151 0.3914 0.2187; neighbours 1 P at 1.58 Å, 1 V at 1.77 Å
O ×4 at 0.5995 0.4525 0.7612; neighbours 2 P at 1.58–1.60 Å
O ×4 at 0.0715 0.8979 0.9266; neighbours 1 P at 1.45 Å, 1 Li at 1.89 Å
O ×4 at 0.6694 0.3867 0.1572; neighbours 1 P at 1.57 Å, 1 V at 1.80 Å
O ×4 at 0.3303 0.3871 0.3384; neighbours 1 P at 1.58 Å, 1 V at 1.81 Å
O ×4 at 0.3963 0.4477 0.5878; neighbours 1 P at 1.47 Å, 2 Li at 1.96–2.20 Å
O ×4 at 0.7230 0.3708 0.6801; neighbours 1 P at 1.51 Å, 1 V at 1.96 Å
O ×4 at 0.7644 0.3953 0.3033; neighbours 1 P at 1.54 Å, 1 V at 1.84 Å
O ×4 at 0.8057 0.2308 0.1646; neighbours 1 P at 1.54 Å, 1 V at 1.86 Å
O ×4 at 0.3812 0.5934 0.4314; neighbours 1 P at 1.47 Å, 2 Li at 1.91–2.14 Å
O ×4 at 0.4025 0.5839 0.2607; neighbours 2 P at 1.59 Å
O ×4 at 0.8533 0.2284 0.6705; neighbours 1 P at 1.54 Å, 1 V at 1.96 Å, 1 Li at 2.19 Å
O ×4 at 0.8398 0.3830 0.8197; neighbours 1 P at 1.57 Å, 1 V at 1.83 Å
O ×4 at 0.8364 0.5481 0.9592; neighbours 1 P at 1.45 Å
O ×4 at 0.9140 0.3910 0.3149; neighbours 1 P at 1.60 Å, 1 V at 1.76 Å
O ×4 at 0.9542 0.2717 0.1564; neighbours 1 P at 1.53 Å, 1 V at 1.93 Å, 1 Li at 2.05 Å
O ×4 at 0.9848 0.2270 0.7596; neighbours 2 P at 1.58–1.60 Å
O ×4 at 0.0154 0.2733 0.9284; neighbours 1 P at 1.46 Å, 1 Li at 1.84 Å
O ×4 at 0.9435 0.4442 0.6760; neighbours 1 P at 1.57 Å, 1 V at 1.83 Å
Volume 562.6 Å³ per formula unit, formation energy −9783 kJ/mol

Na2AlZrP3O12
Space group Cc (No. 9), 76 atoms in the conventional cell
Cell: a = 15.065 Å, b = 8.607 Å, c = 8.779 Å, β = 124.18 °
Na ×4 at 0.9953 0.6056 0.7425; neighbours 8 O at 2.29–2.66 Å
Na ×4 at 0.2491 0.2604 0.4860; neighbours 6 O at 2.32–2.69 Å
Zr ×4 at 0.8927 0.7562 0.9337; neighbours 6 O at 1.97–2.10 Å
Al ×4 at 0.1037 0.2459 0.0614; neighbours 6 O at 1.86–1.99 Å
P ×4 at 0.1378 0.4010 0.7414; neighbours 4 O at 1.53 Å
P ×4 at 0.0127 0.9579 0.7601; neighbours 4 O at 1.51–1.56 Å
P ×4 at 0.8542 0.3786 0.7651; neighbours 4 O at 1.51–1.55 Å
O ×4 at 0.1225 0.3623 0.8949; neighbours 1 P at 1.53 Å, 1 Al at 1.92 Å, 1 Na at 2.64 Å
O ×4 at 0.0691 0.0616 0.9279; neighbours 1 P at 1.51 Å, 1 Al at 1.86 Å
O ×4 at 0.9538 0.3196 0.9450; neighbours 1 P at 1.53 Å, 1 Al at 1.99 Å, 1 Na at 2.41 Å
O ×4 at 0.8708 0.6453 0.1097; neighbours 1 P at 1.53 Å, 1 Zr at 1.99 Å, 1 Na at 2.66 Å
O ×4 at 0.9471 0.9466 0.0841; neighbours 1 P at 1.52 Å, 1 Zr at 1.97 Å
O ×4 at 0.0441 0.6593 0.0551; neighbours 1 P at 1.53 Å, 1 Zr at 2.07 Å, 1 Na at 2.45 Å
O ×4 at 0.7533 0.6992 0.2248; neighbours 1 P at 1.51 Å, 1 Al at 1.91 Å, 1 Na at 2.39 Å
O ×4 at 0.0905 0.1468 0.2490; neighbours 1 P at 1.52 Å, 1 Al at 1.96 Å, 2 Na at 2.32–2.55 Å
O ×4 at 0.1422 0.4225 0.2296; neighbours 1 P at 1.53 Å, 1 Al at 1.97 Å, 2 Na at 2.29–2.35 Å
O ×4 at 0.2383 0.3292 0.7676; neighbours 1 P at 1.53 Å, 1 Zr at 2.03 Å, 1 Na at 2.63 Å
O ×4 at 0.9279 0.8502 0.7542; neighbours 1 P at 1.56 Å, 1 Zr at 2.09 Å, 2 Na at 2.36–2.50 Å
O ×4 at 0.8448 0.5572 0.7680; neighbours 1 P at 1.55 Å, 1 Zr at 2.10 Å, 2 Na at 2.44–2.69 Å
Volume 235.4 Å³ per formula unit, formation energy −5336 kJ/mol

### CrH14N3O8
Space group C2 (No. 5), 52 atoms in the conventional cell
Cell: a = 9.899 Å, b = 6.571 Å, c = 7.808 Å, β = 128.92 °
Cr ×2 at 0.5000 0.4575 0.0000
H ×4 at 0.3929 0.9604 0.4312
H ×4 at 0.9854 0.6397 0.3781
H ×4 at 0.6900 0.8845 0.9120
H ×4 at 0.2145 0.3484 0.2000
H ×4 at 0.1348 0.5696 0.2209
H ×4 at 0.3053 0.4597 0.4482
H ×4 at 0.3219 0.5710 0.2634
N ×4 at 0.2461 0.4854 0.2831
N ×2 at 0.0000 0.5513 0.5000
O ×4 at 0.6661 0.6418 0.0251
O ×4 at 0.1548 0.8977 0.3102
O ×4 at 0.6012 0.7781 0.8384
O ×4 at 0.0002 0.7602 0.1911
Volume 197.6 Å³ per formula unit, formation energy -1390 kJ/mol

---

### Sr2SnS4
Space group Ama2 (No. 40), 28 atoms in the conventional cell
Cell: a = 9.927 Å, b = 10.275 Å, c = 7.235 Å
Sr ×4 at 0.5000 0.5000 0.2910
Sr ×4 at 0.7500 0.6910 0.8315
Sn ×4 at 0.7500 0.2764 0.8199
S ×8 at 0.5548 0.7736 0.1276
S ×4 at 0.7500 0.4388 0.0539
S ×4 at 0.2500 0.9302 0.9777
Volume 184.5 Å³ per formula unit, formation energy -1118 kJ/mol

---

### BaCr4O7
Space group P1 (No. 1), 24 atoms in the conventional cell
Cell: a = 5.750 Å, b = 6.336 Å, c = 10.185 Å, α = 91.37 °, β = 100.59 °, γ = 115.77 °
Ba ×1 at 0.6680 0.2764 0.5564
Ba ×1 at 0.4649 0.8036 0.9521
Cr ×1 at 0.8689 0.7461 0.7825
Cr ×1 at 0.6232 0.6328 0.2693
Cr ×1 at 0.1634 0.6931 0.2907
Cr ×1 at 0.9206 0.3271 0.9076
Cr ×1 at 0.3243 0.2328 0.8320
Cr ×1 at 0.8724 0.1637 0.2641
Cr ×1 at 0.0054 0.9226 0.5042
Cr ×1 at 0.1664 0.1476 0.1067
O ×1 at 0.1041 0.9558 0.9385
O ×1 at 0.6926 0.6817 0.4602
O ×1 at 0.2519 0.8500 0.4677
O ×1 at 0.8526 0.1734 0.0705
O ×1 at 0.3208 0.3893 0.9991
O ×1 at 0.9940 0.1794 0.4535
O ×1 at 0.9730 0.8841 0.2271
O ×1 at 0.0471 0.0050 0.6839
O ×1 at 0.5732 0.1339 0.8019
O ×1 at 0.8081 0.4374 0.2829
O ×1 at 0.2546 0.4083 0.2582
O ×1 at 0.5299 0.5306 0.7709
O ×1 at 0.5065 0.8837 0.2383
O ×1 at 0.0140 0.5416 0.7736
Volume 163.1 Å³ per formula unit, formation energy -2427 kJ/mol

---

### PrCu6
Space group Pnma (No. 62), 28 atoms in the conventional cell
Cell: a = 8.062 Å, b = 5.046 Å, c = 10.116 Å
Pr ×4 at 0.2400 0.2500 0.0644
Cu ×4 at 0.3542 0.2500 0.3573
Cu ×4 at 0.6824 0.2500 0.7451
Cu ×4 at 0.9380 0.2500 0.9032
Cu ×4 at 0.5984 0.2500 0.9843
Cu ×8 at 0.0649 0.0048 0.3089
Volume 102.9 Å³ per formula unit, formation energy -92 kJ/mol

---

### Ce3S3O16
Space group I-4 (No. 82), 88 atoms in the conventional cell
Cell: a = 10.686 Å, c = 10.285 Å
Ce ×4 at 0.5000 0.5000 0.2640
Ce ×8 at 0.5332 0.2446 0.0004
S ×2 at 0.5000 0.0000 0.7500
S ×2 at 0.0000 0.5000 0.7500
S ×8 at 0.8689 0.2168 0.0091
O ×8 at 0.1500 0.8862 0.6412
O ×8 at 0.9147 0.8848 0.6031
O ×8 at 0.0513 0.6019 0.6701
O ×8 at 0.6031 0.9533 0.6691
O ×8 at 0.9193 0.1840 0.1372
O ×8 at 0.6541 0.5582 0.5934
O ×8 at 0.7381 0.1768 0.9976
O ×8 at 0.8779 0.3521 0.9902
Volume 293.6 Å³ per formula unit, formation energy -4817 kJ/mol

---

### CrH10SO9
Space group P1 (No. 1), 42 atoms in the conventional cell
Cell: a = 4.916 Å, b = 6.167 Å, c = 14.478 Å, α = 88.04 °, β = 85.12 °, γ = 80.02 °
Cr ×1 at 0.0180 0.9857 0.0018
Cr ×1 at 0.4998 0.0532 0.4915
H ×1 at 0.1273 0.2856 0.7065
H ×1 at 0.9265 0.6932 0.2972
H ×1 at 0.7744 0.2793 0.1488
H ×1 at 0.2668 0.6914 0.8540
H ×1 at 0.6571 0.8070 0.7711
H ×1 at 0.3477 0.1774 0.2308
H ×1 at 0.5926 0.8177 0.9403
H ×1 at 0.4423 0.1550 0.0646
H ×1 at 0.9955 0.6217 0.6522
H ×1 at 0.9391 0.4059 0.3999
H ×1 at 0.1349 0.3300 0.5380
H ×1 at 0.5729 0.6760 0.4651
H ×1 at 0.2820 0.5922 0.5974
H ×1 at 0.6904 0.4312 0.3427
H ×1 at 0.8331 0.9707 0.7237
H ×1 at 0.1622 0.0249 0.2776
H ×1 at 0.3313 0.2812 0.9731
H ×1 at 0.7030 0.6926 0.0317
H ×1 at 0.2345 0.9370 0.8160
H ×1 at 0.7975 0.0357 0.1873
S ×1 at 0.9346 0.3721 0.8427
S ×1 at 0.1114 0.5983 0.1598
O ×1 at 0.1978 0.4280 0.8697
O ×1 at 0.8410 0.5468 0.1371
O ×1 at 0.8069 0.8191 0.7244
O ×1 at 0.1921 0.1757 0.2760
O ×1 at 0.1406 0.5098 0.6228
O ×1 at 0.7866 0.5157 0.3797
O ×1 at 0.0494 0.1970 0.7565
O ×1 at 0.0117 0.7746 0.2459
O ×1 at 0.8337 0.2102 0.9114
O ×1 at 0.2081 0.7577 0.0889
O ×1 at 0.7506 0.7801 0.9773
O ×1 at 0.2861 0.1899 0.0266
O ×1 at 0.6419 0.1399 0.5735
O ×1 at 0.6883 0.0633 0.3979
O ×1 at 0.1821 0.2313 0.4842
O ×1 at 0.4684 0.7743 0.5130
O ×1 at 0.3327 0.8321 0.8585
O ×1 at 0.7071 0.1396 0.1429
Volume 215.3 Å³ per formula unit, formation energy -2395 kJ/mol

---

### VRe2Al
Space group Immm (No. 71), 8 atoms in the conventional cell
Cell: a = 3.052 Å, b = 4.373 Å, c = 8.447 Å
Al ×2 at 0.0000 0.0000 0.0000
V ×2 at 0.5000 0.5000 0.0000
Re ×4 at 0.0000 0.5000 0.7583
Volume 56.4 Å³ per formula unit, formation energy -72 kJ/mol

---

### RbTlF3
Space group Cm (No. 8), 10 atoms in the conventional cell
Cell: a = 6.520 Å, b = 6.501 Å, c = 4.602 Å, β = 90.16 °
Rb ×2 at 0.0109 0.0000 0.9905
Tl ×2 at 0.5041 0.0000 0.4872
F ×4 at 0.2528 0.7506 0.4844
F ×2 at 0.4958 0.0000 0.9869
Volume 97.5 Å³ per formula unit, formation energy -1056 kJ/mol